Crystal structures (calculated, ±1.2 kcal/mol per atom)

### KMgN
Space group P-6m2 (No. 187), 3 atoms in the conventional cell
Cell: a = 3.569 Å, c = 4.871 Å
K ×1 at 0.6667 0.3333 0.0000; neighbours 6 N at 3.19 Å
Mg ×1 at 0.3333 0.6667 0.5000; neighbours 3 N at 2.06 Å
N ×1 at 0.0000 0.0000 0.5000; neighbours 3 Mg at 2.06 Å, 6 K at 3.19 Å
Volume 53.7 Å³ per formula unit, formation energy -13 kcal/mol

### KNaMg14
Space group Amm2 (No. 38), 32 atoms in the conventional cell
Cell: a = 10.730 Å, b = 6.398 Å, c = 11.631 Å
K ×2 at 0.5000 0.5000 0.6667; neighbours 2 Na at 3.20 Å, 10 Mg at 3.32–3.46 Å
Na ×2 at 0.5000 0.0000 0.6657; neighbours 2 K at 3.20 Å, 10 Mg at 3.29–3.44 Å
Mg ×2 at 0.0000 0.5000 0.6706; neighbours 12 Mg at 3.15–3.36 Å
Mg ×2 at 0.0000 0.0000 0.6721; neighbours 12 Mg at 3.14–3.38 Å
Mg ×4 at 0.5000 0.7531 0.4176; neighbours 8 Mg at 3.16–3.44 Å, 2 Na at 3.29–3.35 Å, 2 K at 3.32 Å
Mg ×4 at 0.0000 0.7484 0.4163; neighbours 12 Mg at 3.12–3.38 Å
Mg ×8 at 0.2310 0.7524 0.5788; neighbours 10 Mg at 3.12–3.44 Å, 1 Na at 3.44 Å, 1 K at 3.46 Å
Mg ×4 at 0.2398 0.0000 0.3364; neighbours 11 Mg at 3.17–3.41 Å, 1 K at 3.42 Å
Mg ×4 at 0.2509 0.5000 0.3339; neighbours 11 Mg at 3.20–3.37 Å, 1 Na at 3.31 Å
Volume 399.3 Å³ per formula unit, formation energy 39 kcal/mol